Relaxed crystal structures (calculated, machine-learned potential, ±0.03 eV per atom)

### SrNb2O6
Space group P2_1/c (No. 14), 36 atoms in the conventional cell
Cell: a = 7.712 Å, b = 5.566 Å, c = 10.957 Å, β = 90.40 °
Sr ×4; neighbours 9 O at 2.52–3.37 Å
Nb ×4; neighbours 6 O at 1.85–2.15 Å
Nb ×4; neighbours 6 O at 1.84–2.16 Å
O ×4; neighbours 2 Nb at 1.84–2.14 Å, 1 Sr at 2.58 Å
O ×4; neighbours 2 Nb at 1.85–2.16 Å, 2 Sr at 2.67–3.37 Å
O ×4; neighbours 2 Nb at 1.88–2.05 Å, 1 Sr at 2.62 Å
O ×4; neighbours 2 Nb at 1.92–2.15 Å, 2 Sr at 2.52–2.58 Å
O ×4; neighbours 2 Nb at 1.92–2.15 Å, 2 Sr at 2.52–2.58 Å
O ×4; neighbours 2 Nb at 1.89–2.04 Å, 1 Sr at 2.62 Å
Volume 117.6 Å³ per formula unit, formation energy -28.03 eV per formula unit

### Sr2TbNbO6
Space group Pn-3 (No. 201), 40 atoms in the conventional cell
Cell: a = 8.283 Å
Sr ×2; neighbours 12 O at 2.92 Å
Sr ×6; neighbours 12 O at 2.51–3.35 Å
Tb ×4; neighbours 6 O at 2.24 Å
Nb ×4; neighbours 6 O at 1.99 Å
O ×24; neighbours 1 Nb at 1.99 Å, 1 Tb at 2.24 Å, 4 Sr at 2.51–3.35 Å
Volume 142.0 Å³ per formula unit, formation energy -33.78 eV per formula unit